Relaxed crystal structures (computed, machine-learned potential, ±0.03 eV per atom)

### MnAsO4
Space group P2_1/c (No. 14), 24 atoms in the conventional cell
Cell: a = 5.959 Å, b = 4.887 Å, c = 10.031 Å, β = 91.75 °
Mn ×4; neighbours 6 O at 1.87–2.45 Å
As ×4; neighbours 4 O at 1.67–1.70 Å
O ×4; neighbours 1 As at 1.67 Å, 1 Mn at 1.88 Å
O ×4; neighbours 1 As at 1.67 Å, 1 Mn at 1.87 Å
O ×4; neighbours 1 As at 1.70 Å, 2 Mn at 1.92–2.45 Å
O ×4; neighbours 1 As at 1.70 Å, 2 Mn at 2.08–2.11 Å
Volume 73.0 Å³ per formula unit, formation energy -10.13 eV per formula unit

---

### Mn3As4O16
Space group P2_1/c (No. 14), 46 atoms in the conventional cell
Cell: a = 8.173 Å, b = 5.018 Å, c = 14.731 Å, β = 110.53 °
Mn ×4; neighbours 6 O at 1.82–2.06 Å
Mn ×2; neighbours 4 O at 1.90 Å
As ×4; neighbours 4 O at 1.68–1.70 Å
As ×4; neighbours 4 O at 1.60–1.80 Å
O ×4; neighbours 1 As at 1.68 Å, 1 Mn at 1.85 Å
O ×4; neighbours 1 As at 1.68 Å, 1 Mn at 1.87 Å
O ×4; neighbours 1 As at 1.60 Å
O ×4; neighbours 1 As at 1.69 Å, 1 Mn at 1.82 Å
O ×4; neighbours 1 As at 1.75 Å, 2 Mn at 1.90–2.06 Å
O ×4; neighbours 1 As at 1.69 Å
O ×4; neighbours 1 As at 1.80 Å, 2 Mn at 1.91–2.00 Å
O ×4; neighbours 1 As at 1.70 Å, 1 Mn at 1.83 Å
Volume 282.9 Å³ per formula unit, formation energy -30.10 eV per formula unit

---

### Mn2As2O9
Space group P2_1/c (No. 14), 52 atoms in the conventional cell
Cell: a = 6.327 Å, b = 14.371 Å, c = 9.610 Å, β = 129.27 °
Mn ×4; neighbours 5 O at 1.62–2.04 Å
Mn ×4; neighbours 6 O at 1.63–2.42 Å
As ×4; neighbours 4 O at 1.65–1.72 Å
As ×4; neighbours 4 O at 1.64–1.75 Å
O ×4; neighbours 1 As at 1.69 Å, 2 Mn at 2.03–2.07 Å
O ×4; neighbours 1 As at 1.65 Å, 1 Mn at 1.93 Å
O ×4; neighbours 1 As at 1.67 Å, 2 Mn at 2.01–2.42 Å
O ×4; neighbours 2 As at 1.72–1.75 Å
O ×4; neighbours 1 As at 1.67 Å, 1 Mn at 1.95 Å
O ×4; neighbours 1 As at 1.64 Å, 1 Mn at 1.99 Å
O ×4; neighbours 1 As at 1.70 Å, 2 Mn at 2.04 Å
O ×4; neighbours 1 Mn at 1.63 Å
O ×4; neighbours 1 Mn at 1.62 Å
Volume 169.1 Å³ per formula unit, formation energy -18.07 eV per formula unit

---

### Mn2AsO5
Space group Pnnm (No. 58), 32 atoms in the conventional cell
Cell: a = 8.592 Å, b = 8.658 Å, c = 5.922 Å
Mn ×4; neighbours 6 O at 1.86–2.36 Å, 1 Mn at 2.80 Å
Mn ×4; neighbours 5 O at 2.04–2.10 Å
As ×4; neighbours 4 O at 1.66–1.74 Å
O ×4; neighbours 3 Mn at 1.86–2.05 Å
O ×4; neighbours 1 As at 1.74 Å, 2 Mn at 2.05 Å
O ×4; neighbours 1 As at 1.66 Å, 2 Mn at 2.08–2.10 Å
O ×8; neighbours 1 As at 1.67 Å, 2 Mn at 2.04–2.36 Å
Volume 110.1 Å³ per formula unit, formation energy -15.04 eV per formula unit